# Relaxed crystal structures (computed, from a machine-learned potential, ±0.04 eV per atom)

K5U2O4F9
Space group Cc (No. 9), 80 atoms in the conventional cell
Cell: a = 19.514 Å, b = 6.501 Å, c = 12.132 Å, β = 99.96 °
K ×4 at 0.4601 0.7822 0.5931; neighbours 5 F at 2.55–2.78 Å, 3 O at 2.86–3.31 Å
K ×4 at 0.3135 0.1913 0.3263; neighbours 4 F at 2.50–2.63 Å, 2 O at 2.83–2.96 Å
K ×4 at 0.1858 0.6882 0.1721; neighbours 4 F at 2.50–2.64 Å, 2 O at 2.83–2.96 Å
K ×4 at 0.0391 0.7190 0.4079; neighbours 5 F at 2.55–2.79 Å, 3 O at 2.86–3.36 Å
K ×4 at 0.2494 0.7527 0.4984; neighbours 6 F at 2.55–2.99 Å
U ×4 at 0.1029 0.1641 0.1988; neighbours 2 O at 1.80 Å, 5 F at 2.20–2.38 Å
U ×4 at 0.3975 0.6667 0.3015; neighbours 2 O at 1.80 Å, 5 F at 2.20–2.38 Å
O ×4 at 0.4202 0.5253 0.9097; neighbours 1 U at 1.81 Å, 3 K at 2.83–2.99 Å
O ×4 at 0.1329 0.3575 0.3026; neighbours 1 U at 1.80 Å, 2 K at 2.96–3.36 Å
O ×4 at 0.0791 0.9730 0.0904; neighbours 1 U at 1.81 Å, 3 K at 2.83–2.99 Å
O ×4 at 0.3689 0.1381 0.6980; neighbours 1 U at 1.80 Å, 2 K at 2.96–3.31 Å
F ×4 at 0.0161 0.6371 0.6240; neighbours 1 U at 2.20 Å, 2 K at 2.55–2.79 Å
F ×4 at 0.1406 0.6312 0.5689; neighbours 1 U at 2.28 Å, 3 K at 2.51–2.59 Å
F ×4 at 0.0002 0.0256 0.2506; neighbours 2 U at 2.38 Å, 2 K at 2.77 Å
F ×4 at 0.4849 0.8616 0.3784; neighbours 1 U at 2.20 Å, 2 K at 2.55–2.78 Å
F ×4 at 0.2139 0.9225 0.6811; neighbours 1 U at 2.28 Å, 3 K at 2.50–2.67 Å
F ×4 at 0.2861 0.4179 0.8177; neighbours 1 U at 2.28 Å, 3 K at 2.50–2.66 Å
F ×4 at 0.3614 0.4145 0.1751; neighbours 1 U at 2.27 Å, 3 K at 2.63–2.99 Å
F ×4 at 0.3595 0.8726 0.4307; neighbours 1 U at 2.28 Å, 3 K at 2.51–2.60 Å
F ×4 at 0.1388 0.0892 0.8247; neighbours 1 U at 2.27 Å, 3 K at 2.64–2.93 Å
Volume 379.0 Å³ per formula unit, formation energy -65.15 eV per formula unit

---

Ca3SiO
Space group Pnma (No. 62), 20 atoms in the conventional cell
Cell: a = 6.631 Å, b = 9.386 Å, c = 6.647 Å
Ca ×8 at 0.7323 0.9816 0.2679; neighbours 2 O at 2.36 Å, 3 Si at 3.10–3.31 Å
Ca ×4 at 0.0024 0.7500 0.5364; neighbours 2 O at 2.36 Å, 4 Si at 3.09–3.56 Å
Si ×4 at 0.4922 0.7500 0.4990; neighbours 10 Ca at 3.09–3.56 Å
O ×4 at 0.5000 0.5000 0.0000; neighbours 6 Ca at 2.36 Å
Volume 103.4 Å³ per formula unit, formation energy -8.05 eV per formula unit